Relaxed crystal structures (calculated, ±6 kJ/mol per atom)

BaNi2Si2
Space group Cmcm (No. 63), 20 atoms in the conventional cell
Cell: a = 6.467 Å, b = 5.349 Å, c = 11.281 Å
Ba ×4 at 0.0000 0.7962 0.2500
Si ×8 at 0.0000 0.6887 0.9321
Ni ×8 at 0.2960 0.5000 0.5000
Volume 97.6 Å³ per formula unit, formation energy -262 kJ/mol

BaNiSn3
Space group I4mm (No. 107), 10 atoms in the conventional cell
Cell: a = 4.784 Å, c = 10.860 Å
Ba ×2 at 0.0000 0.0000 0.9977
Ni ×2 at 0.5000 0.5000 0.8411
Sn ×4 at 0.5000 0.0000 0.7493
Sn ×2 at 0.0000 0.0000 0.5743
Volume 124.3 Å³ per formula unit, formation energy -274 kJ/mol

Ba2SrNp
Space group Fm-3m (No. 225), 16 atoms in the conventional cell
Cell: a = 9.237 Å
Ba ×8 at 0.7500 0.7500 0.2500
Sr ×4 at 0.5000 0.0000 0.5000
Np ×4 at 0.0000 0.5000 0.0000
Volume 197.0 Å³ per formula unit, formation energy 174 kJ/mol